Solid-state reactions, energies at 0 K (computed)

Sc2O3 + 2 LuN ⟶ 2 ScN + Lu2O3
Formation energies (kJ/mol): Sc2O3 -1922.5; LuN -386.6; ScN -412.1; Lu2O3 -1917.4.
ΔE = 2×(-412.1) + 1×(-1917.4) − 1×(-1922.5) − 2×(-386.6) ≈ -46 ± 30 kJ/mol

6 KF + Ga2O3 ⟶ 3 K2O + 2 GaF3
Formation energies (kJ/mol): KF -568; Ga2O3 -1099; K2O -350; GaF3 -1135.
ΔE = 3×(-350) + 2×(-1135) − 6×(-568) − 1×(-1099) = 1187 ± 30 kJ/mol